## Polymorphs of MgYMo3O8 (calculated, from a machine-learned potential, ±2 kcal/mol)

A) Cm, 150.7 Å³ per formula unit, relative energy 6.1 kcal/mol; a = 9.838 Å, b = 5.812 Å, c = 5.449 Å, β = 104.6 °
   Y: 6 O at 2.21–2.47 Å
   Mg: 6 O at 2.04–2.20 Å
   Mo: 6 O at 1.92–2.21 Å, 2 Mo at 2.47–2.51 Å
   O: 2 to 3 Mo at 1.92–2.21 Å, 0 to 1 Mg at 2.04–2.20 Å, 0 to 1 Y at 2.21–2.47 Å

B) R3m, 151.2 Å³ per formula unit, relative energy 0.0 kcal/mol; a = 5.730 Å, c = 15.956 Å
   Y: 6 O at 2.16–2.29 Å
   Mg: 6 O at 2.08–2.23 Å
   Mo: 6 O at 2.04–2.07 Å, 2 Mo at 2.54 Å
   O: 2 to 3 Mo at 2.04–2.07 Å, 0 to 1 Y at 2.16–2.29 Å, 0 to 1 Mg at 2.08–2.23 Å

C) P3m1, 161.7 Å³ per formula unit, relative energy 36.9 kcal/mol; a = 5.758 Å, c = 5.630 Å
   Y: 6 O at 2.29–2.33 Å
   Mg: 6 O at 2.00 Å
   Mo: 6 O at 2.03–2.08 Å, 2 Mo at 2.54 Å
   O: 0 to 1 Mg at 2.00 Å, 2 to 3 Mo at 2.03–2.08 Å, 0 to 1 Y at 2.29–2.33 Å

D) P3m1, 152.7 Å³ per formula unit, relative energy 2.5 kcal/mol; a = 5.817 Å, c = 5.209 Å
   Y: 6 O at 2.24–2.26 Å
   Mg: 4 O at 1.89–1.96 Å
   Mo: 6 O at 1.98–2.15 Å, 2 Mo at 2.50 Å
   O: 2 to 3 Mo at 1.98–2.15 Å, 0 to 1 Y at 2.24–2.26 Å, 0 to 1 Mg at 1.89–1.96 Å


## Polymorphs of LiY5Mo2O12 (±7 meV/atom)

A) P-1, 247.5 Å³ per formula unit, energy above the lowest 0 meV/atom
   Li: 6 O at 2.18–2.28 Å
   Y: 6 to 7 O at 2.17–2.41 Å
   Mo: 6 O at 1.91–2.21 Å, 1 Mo at 2.42 Å
   O: 0 to 2 Mo at 1.91–2.21 Å, 1 to 4 Y at 2.17–2.41 Å, 0 to 1 Li at 2.18–2.28 Å
B) Cm, 250.6 Å³ per formula unit, energy above the lowest 51 meV/atom
   Li: 5 O at 1.82–2.38 Å
   Y: 6 to 7 O at 2.16–2.69 Å
   Mo: 6 O at 1.95–2.12 Å, 1 Mo at 2.41 Å
   O: 0 to 2 Mo at 1.95–2.12 Å, 1 to 4 Y at 2.16–2.69 Å, 0 to 1 Li at 1.82–2.38 Å
C) Cm, 249.9 Å³ per formula unit, energy above the lowest 38 meV/atom
   Li: 5 O at 1.87–2.45 Å
   Y: 6 to 7 O at 2.18–2.57 Å
   Mo: 6 O at 1.95–2.13 Å, 1 Mo at 2.41 Å
   O: 0 to 2 Mo at 1.95–2.13 Å, 1 to 4 Y at 2.18–2.57 Å, 0 to 1 Li at 1.87–2.45 Å


## Polymorphs of Y2Mo3O12 (±11 kJ/mol)

a) P-42_1m, 282.6 Å³ per formula unit, energy above the lowest 2.3 kJ/mol
   Y: 7 O at 2.23–2.37 Å
   Mo: 4 O at 1.75–1.80 Å
   O: 1 Mo at 1.75–1.80 Å, 1 to 2 Y at 2.23–2.37 Å
b) Pba2, 278.8 Å³ per formula unit, energy above the lowest 0.0 kJ/mol
   Y: 7 O at 2.22–2.40 Å
   Mo: 4 O at 1.75–1.80 Å
   O: 1 Mo at 1.75–1.80 Å, 1 to 2 Y at 2.22–2.40 Å
c) Pbcn, 348.4 Å³ per formula unit, energy above the lowest 26.7 kJ/mol
   Y: 6 O at 2.22–2.26 Å
   Mo: 4 O at 1.76 Å
   O: 1 Mo at 1.76 Å, 1 Y at 2.22–2.26 Å


## Crystal structures (±0.03 eV/atom)

### Li3Ba2Y3Mo8O32
Space group P1 (No. 1), 48 atoms in the conventional cell
Cell: a = 5.187 Å, b = 6.815 Å, c = 18.886 Å, α = 88.57 °, β = 89.03 °, γ = 68.25 °
Ba ×1 at 0.0280 0.9419 0.7410; neighbours 10 O at 2.59–3.26 Å
Ba ×1 at 0.9652 0.0592 0.2606; neighbours 10 O at 2.61–3.31 Å
Li ×1 at 0.2900 0.3722 0.7391; neighbours 5 O at 1.96–2.16 Å
Li ×1 at 0.7138 0.6256 0.2646; neighbours 5 O at 1.96–2.23 Å
Li ×1 at 0.9033 0.2290 0.4514; neighbours 4 O at 2.03–2.47 Å
Y ×1 at 0.8596 0.2915 0.0324; neighbours 8 O at 2.27–2.48 Å
Y ×1 at 0.1425 0.7097 0.5301; neighbours 8 O at 2.31–2.44 Å
Y ×1 at 0.1419 0.7044 0.9682; neighbours 8 O at 2.28–2.49 Å
Mo ×1 at 0.7281 0.5282 0.6537; neighbours 4 O at 1.75–1.79 Å
Mo ×1 at 0.7293 0.5208 0.8488; neighbours 5 O at 1.74–2.67 Å
Mo ×1 at 0.2754 0.4710 0.3496; neighbours 5 O at 1.75–2.71 Å
Mo ×1 at 0.2744 0.4777 0.1507; neighbours 4 O at 1.73–1.84 Å
Mo ×1 at 0.4240 0.1206 0.5903; neighbours 5 O at 1.77–2.73 Å
Mo ×1 at 0.4475 0.1216 0.9065; neighbours 5 O at 1.73–2.52 Å
Mo ×1 at 0.5538 0.9018 0.4093; neighbours 4 O at 1.76–1.80 Å
Mo ×1 at 0.5543 0.8728 0.0938; neighbours 5 O at 1.72–2.50 Å
O ×1 at 0.4745 0.5935 0.7236; neighbours 2 Mo at 1.79–2.67 Å, 1 Li at 2.08 Å, 1 Ba at 2.65 Å
O ×1 at 0.9304 0.6012 0.7889; neighbours 1 Mo at 1.74 Å, 1 Li at 2.16 Å, 1 Ba at 2.69 Å
O ×1 at 0.5355 0.4129 0.2807; neighbours 1 Mo at 1.80 Å, 1 Li at 2.00 Å, 1 Ba at 2.64 Å
O ×1 at 0.0808 0.3927 0.2107; neighbours 1 Mo at 1.73 Å, 1 Li at 2.23 Å, 1 Ba at 2.70 Å
O ×1 at 0.2931 0.9138 0.6086; neighbours 1 Mo at 1.80 Å, 1 Y at 2.39 Å, 1 Ba at 2.81 Å
O ×1 at 0.7660 0.9087 0.8969; neighbours 1 Mo at 1.76 Å, 1 Y at 2.35 Å, 1 Ba at 3.26 Å
O ×1 at 0.6822 0.1051 0.3917; neighbours 2 Mo at 1.77–2.71 Å, 1 Li at 2.03 Å, 1 Ba at 2.82 Å
O ×1 at 0.2378 0.0873 0.1027; neighbours 1 Mo at 1.76 Å, 1 Y at 2.35 Å, 1 Ba at 3.31 Å
O ×1 at 0.8973 0.7110 0.6380; neighbours 1 Mo at 1.79 Å, 1 Y at 2.38 Å, 1 Ba at 2.78 Å
O ×1 at 0.3844 0.7039 0.8665; neighbours 1 Mo at 1.79 Å, 1 Y at 2.28 Å, 1 Ba at 3.07 Å
O ×1 at 0.1207 0.2810 0.3617; neighbours 1 Mo at 1.77 Å, 1 Li at 2.11 Å, 1 Ba at 2.77 Å
O ×1 at 0.6208 0.2941 0.1342; neighbours 1 Mo at 1.80 Å, 1 Y at 2.27 Å, 1 Ba at 3.05 Å
O ×1 at 0.5779 0.4951 0.5749; neighbours 1 Mo at 1.75 Å, 1 Y at 2.35 Å
O ×1 at 0.9215 0.4807 0.9320; neighbours 1 Mo at 1.84 Å, 2 Y at 2.34 Å
O ×1 at 0.3872 0.5369 0.4305; neighbours 1 Mo at 1.77 Å, 1 Y at 2.34 Å
O ×1 at 0.0804 0.5147 0.0675; neighbours 1 Mo at 1.84 Å, 2 Y at 2.33 Å
O ×1 at 0.7236 0.0271 0.5358; neighbours 1 Mo at 1.77 Å, 1 Y at 2.44 Å, 1 Li at 2.47 Å
O ×1 at 0.2164 0.0371 0.9616; neighbours 1 Mo at 1.81 Å, 2 Y at 2.42 Å
O ×1 at 0.2536 0.9679 0.4667; neighbours 1 Mo at 1.80 Å, 1 Li at 2.04 Å, 1 Y at 2.34 Å
O ×1 at 0.7847 0.9583 0.0383; neighbours 1 Mo at 1.82 Å, 2 Y at 2.42–2.44 Å
O ×1 at 0.1774 0.3473 0.5492; neighbours 1 Mo at 1.77 Å, 1 Y at 2.43 Å
O ×1 at 0.4835 0.3364 0.9565; neighbours 1 Mo at 1.83 Å, 2 Y at 2.36–2.49 Å
O ×1 at 0.8163 0.6897 0.4519; neighbours 1 Mo at 1.76 Å, 1 Y at 2.31 Å
O ×1 at 0.5183 0.6579 0.0432; neighbours 1 Mo at 1.84 Å, 2 Y at 2.35–2.48 Å
O ×1 at 0.5409 0.1716 0.6730; neighbours 1 Mo at 1.77 Å, 1 Li at 1.96 Å, 1 Ba at 2.75 Å
O ×1 at 0.2885 0.1770 0.8248; neighbours 1 Mo at 1.73 Å, 1 Li at 2.07 Å, 1 Ba at 2.95 Å
O ×1 at 0.4573 0.8394 0.3261; neighbours 1 Mo at 1.77 Å, 1 Li at 1.96 Å, 1 Ba at 2.73 Å
O ×1 at 0.7147 0.8174 0.1751; neighbours 1 Mo at 1.72 Å, 1 Li at 2.11 Å, 1 Ba at 2.97 Å
O ×1 at 0.9967 0.2986 0.6832; neighbours 2 Mo at 1.75–2.73 Å, 1 Li at 2.08 Å, 1 Ba at 2.59 Å
O ×1 at 0.7245 0.2756 0.8274; neighbours 2 Mo at 1.74–2.52 Å, 1 Ba at 2.78 Å
O ×1 at 0.0064 0.6938 0.3156; neighbours 1 Mo at 1.75 Å, 1 Li at 2.01 Å, 1 Ba at 2.61 Å
O ×1 at 0.2754 0.7242 0.1721; neighbours 2 Mo at 1.74–2.50 Å, 1 Ba at 2.82 Å
Volume 619.8 Å³ per formula unit, formation energy -2.588 eV/atom

---

### K2Be3Mn2F12
Space group P2_13 (No. 198), 76 atoms in the conventional cell
Cell: a = 10.086 Å
K ×4 at 0.1932 0.3068 0.6932; neighbours 12 F at 2.84–3.42 Å
K ×4 at 0.4524 0.9524 0.5476; neighbours 9 F at 2.76–3.26 Å
Mn ×4 at 0.3295 0.3295 0.3295; neighbours 6 F at 2.09–2.11 Å
Mn ×4 at 0.5909 0.5909 0.5909; neighbours 6 F at 2.10 Å
Be ×12 at 0.2784 0.6254 0.5124; neighbours 4 F at 1.53 Å
F ×12 at 0.4561 0.1792 0.7268; neighbours 1 Be at 1.54 Å, 1 Mn at 2.10 Å, 2 K at 2.92–2.97 Å
F ×12 at 0.7293 0.0080 0.0839; neighbours 1 Be at 1.53 Å, 1 Mn at 2.09 Å, 2 K at 2.95–3.26 Å
F ×12 at 0.2622 0.4178 0.1525; neighbours 1 Be at 1.53 Å, 1 Mn at 2.11 Å, 1 K at 2.84 Å
F ×12 at 0.4200 0.6829 0.5127; neighbours 1 Be at 1.54 Å, 1 Mn at 2.11 Å, 2 K at 2.76–3.42 Å
Volume 256.5 Å³ per formula unit, formation energy -3.318 eV/atom